# Relaxed crystal structures (calculated, ±1.2 kcal/mol per atom)

### Sr3Ga2As4
Space group C2/c (No. 15), 36 atoms in the conventional cell
Cell: a = 13.464 Å, b = 10.474 Å, c = 6.761 Å, β = 90.45 °
Sr ×8; neighbours 6 As at 3.05–3.49 Å, 3 Ga at 3.51–3.86 Å, 6 Sr at 3.83–4.39 Å
Sr ×4; neighbours 6 As at 3.03–3.21 Å, 4 Ga at 3.54–3.77 Å, 4 Sr at 3.83–3.98 Å
Ga ×8; neighbours 4 As at 2.46–2.55 Å, 5 Sr at 3.51–3.86 Å
As ×8; neighbours 2 Ga at 2.52–2.55 Å, 5 Sr at 3.16–3.49 Å
As ×8; neighbours 2 Ga at 2.46–2.48 Å, 4 Sr at 3.03–3.10 Å
Volume 238.4 Å³ per formula unit, formation energy -213 kcal/mol

### Sr14GaAs11
Space group Iba2 (No. 45), 208 atoms in the conventional cell
Cell: a = 16.440 Å, b = 22.019 Å, c = 16.431 Å
Sr ×8; neighbours 6 As at 3.15–3.28 Å, 9 Sr at 3.60–4.50 Å
Sr ×8; neighbours 6 As at 3.10–3.30 Å, 9 Sr at 3.55–4.43 Å
Sr ×8; neighbours 6 As at 3.10–3.28 Å, 9 Sr at 3.52–4.35 Å
Sr ×8; neighbours 6 As at 3.15–3.31 Å, 9 Sr at 3.57–4.42 Å
Sr ×8; neighbours 6 As at 3.10–3.60 Å, 1 Ga at 3.54 Å, 9 Sr at 3.70–4.42 Å
Sr ×8; neighbours 6 As at 3.09–3.63 Å, 1 Ga at 3.52 Å, 9 Sr at 3.74–4.38 Å
Sr ×8; neighbours 6 As at 3.06–3.70 Å, 1 Ga at 3.58 Å, 9 Sr at 3.73–4.37 Å
Sr ×8; neighbours 6 As at 3.08–3.67 Å, 1 Ga at 3.59 Å, 9 Sr at 3.73–4.41 Å
Sr ×8; neighbours 6 As at 3.11–3.66 Å, 9 Sr at 3.57–4.45 Å
Sr ×8; neighbours 6 As at 3.11–3.68 Å, 9 Sr at 3.60–4.41 Å
Sr ×8; neighbours 6 As at 3.11–3.85 Å, 9 Sr at 3.55–4.43 Å, 1 Ga at 3.91 Å
Sr ×8; neighbours 6 As at 3.11–3.82 Å, 9 Sr at 3.52–4.50 Å, 1 Ga at 3.94 Å
Sr ×4; neighbours 6 As at 3.04–3.40 Å, 8 Sr at 3.65–3.89 Å
Sr ×8; neighbours 6 As at 3.04–3.46 Å, 8 Sr at 3.60–3.86 Å
Sr ×4; neighbours 6 As at 3.06–3.34 Å, 8 Sr at 3.61–3.81 Å
Ga ×8; neighbours 4 As at 2.58–2.60 Å, 6 Sr at 3.52–3.94 Å
As ×8; neighbours 8 Sr at 3.11–3.33 Å
As ×8; neighbours 1 As at 2.68 Å, 8 Sr at 3.19–3.46 Å
As ×8; neighbours 1 Ga at 2.59 Å, 7 Sr at 3.08–3.63 Å
As ×8; neighbours 1 Ga at 2.58 Å, 7 Sr at 3.10–3.70 Å
As ×8; neighbours 1 Ga at 2.59 Å, 7 Sr at 3.09–3.67 Å
As ×8; neighbours 1 Ga at 2.60 Å, 7 Sr at 3.06–3.60 Å
As ×8; neighbours 8 Sr at 3.05–3.82 Å
As ×8; neighbours 8 Sr at 3.04–3.85 Å
As ×8; neighbours 8 Sr at 3.04–3.68 Å
As ×8; neighbours 8 Sr at 3.06–3.66 Å
As ×8; neighbours 1 As at 2.68 Å, 8 Sr at 3.10–3.57 Å
Volume 743.5 Å³ per formula unit, formation energy -773 kcal/mol

### Ga3AsTe3
Space group Pmn2_1 (No. 31), 14 atoms in the conventional cell
Cell: a = 4.089 Å, b = 16.447 Å, c = 5.846 Å
Ga ×2; neighbours 4 Te at 2.55–2.65 Å
Ga ×2; neighbours 1 As at 2.46 Å, 3 Te at 2.55–2.65 Å
Ga ×2; neighbours 3 As at 2.45–2.48 Å, 1 Te at 2.64 Å
Te ×2; neighbours 3 Ga at 2.64 Å
Te ×2; neighbours 2 Ga at 2.55 Å
Te ×2; neighbours 3 Ga at 2.64–2.65 Å
As ×2; neighbours 4 Ga at 2.45–2.48 Å
Volume 196.6 Å³ per formula unit, formation energy -66 kcal/mol

### WGaAs2
Space group F-43m (No. 216), 16 atoms in the conventional cell
Cell: a = 6.423 Å
Ga ×4; neighbours 4 W at 2.78 Å, 4 As at 2.78 Å
As ×4; neighbours 4 As at 2.78 Å, 4 W at 2.78 Å
As ×4; neighbours 4 Ga at 2.78 Å, 4 As at 2.78 Å, 6 W at 3.21 Å
W ×4; neighbours 10 As at 2.78–3.21 Å, 4 Ga at 2.78 Å
Volume 66.2 Å³ per formula unit, formation energy 66 kcal/mol
Same arrangement of atoms: Be2CoSi, Li2MgTl, YAuHg2, SrMn2Si